Mixtures of solids and their lowest-energy products at 0 K (calculated, from a machine-learned potential)

2 Sb2O3 + 4 CrO3 -> O2 + 4 CrSbO4   -814 ± 50 kJ/mol
3 PbBr2 + 2 Pm -> 3 Pb + 2 PmBr3   -798 ± 20 kJ/mol
FeS + Eu2S3 -> 2 EuS + FeS2   -64 ± 15 kJ/mol
Yb2Se3 + Tb2Se3: no products of lower energy found
2 P3N5 + 4 Li3N -> Li7PN4 + 5 LiPN2   -1533 ± 110 kJ/mol
3 PbSe + 2 Np -> 3 Pb + Np2Se3   -576 ± 30 kJ/mol
EuN + PmN: no products of lower energy found
K2O + BaO: no products of lower energy found


BaBr2 + CeBr3: no products of lower energy found
Cr2S3 + 2 Sm2S3 → Sm3CrS6 + SmCrS3   -20 ± 30 kJ/mol
2 ErCl3 + 3 Ba → 2 Er + 3 BaCl2   -656 ± 20 kJ/mol
ErN + Cr: no products of lower energy found


B2S3 + 3 Ca -> 2 B + 3 CaS   -275 ± 6 kcal/mol
HfTe2 + Pb: no products of lower energy found